## Crystal structures of CsFeMo2O8 (computed, ±7 meV/atom)

a) P-3m1, 220.5 Å³ per formula unit, energy above the lowest 3 meV/atom
   Cs: 12 O at 3.18–3.33 Å
   Fe: 6 O at 1.98 Å
   Mo: 4 O at 1.72–1.78 Å
   O: 1 Mo at 1.72 Å, 3 Cs at 3.33 Å
   O: 1 Mo at 1.78 Å, 1 Fe at 1.98 Å, 1 Cs at 3.18 Å

b) P-3, 212.3 Å³ per formula unit, energy above the lowest 0 meV/atom
   Cs: 12 O at 3.25 Å
   Fe: 6 O at 1.99 Å
   Mo: 4 O at 1.72–1.78 Å
   O: 1 Mo at 1.72 Å, 3 Cs at 3.25 Å
   O: 1 Mo at 1.78 Å, 1 Fe at 1.99 Å, 1 Cs at 3.25 Å